## Relaxed crystal structures (calculated, machine-learned potential, ±1.2 kcal/mol per atom)

CaMg
Space group Amm2 (No. 38), 12 atoms in the conventional cell
Cell: a = 5.407 Å, b = 5.421 Å, c = 12.864 Å
Ca ×2 at 0.5000 0.5000 0.1809
Ca ×2 at 0.0000 0.5000 0.3781
Ca ×2 at 0.0000 0.0000 0.1869
Mg ×2 at 0.5000 0.0000 0.0178
Mg ×2 at 0.5000 0.0000 0.3805
Mg ×2 at 0.0000 0.5000 0.0233
Volume 62.8 Å³ per formula unit, formation energy -1 kcal/mol

---

CaMg2
Space group Cmcm (No. 63), 12 atoms in the conventional cell
Cell: a = 4.241 Å, b = 15.285 Å, c = 5.224 Å
Ca ×4 at 0.5000 0.9148 0.7500
Mg ×4 at 0.5000 0.5969 0.7500
Mg ×4 at 0.0000 0.7433 0.7500
Volume 84.7 Å³ per formula unit, formation energy -2 kcal/mol

---

CaMg2
Space group P-62m (No. 189), 6 atoms in the conventional cell
Cell: a = 6.120 Å, c = 5.335 Å
Ca ×2 at 0.3333 0.6667 0.0000
Mg ×3 at 0.6972 0.0000 0.5000
Mg ×1 at 0.0000 0.0000 0.0000
Volume 86.5 Å³ per formula unit, formation energy 2 kcal/mol

---

CaMg2
Space group P-6m2 (No. 187), 6 atoms in the conventional cell
Cell: a = 3.573 Å, c = 16.110 Å
Ca ×2 at 0.0000 0.0000 0.3243
Mg ×1 at 0.0000 0.0000 0.0000
Mg ×2 at 0.6667 0.3333 0.1511
Mg ×1 at 0.6667 0.3333 0.5000
Volume 89.1 Å³ per formula unit, formation energy 7 kcal/mol

---

CaMg14Mn
Space group Amm2 (No. 38), 32 atoms in the conventional cell
Cell: a = 10.333 Å, b = 6.427 Å, c = 11.214 Å
Ca ×2 at 0.5000 0.5000 0.6710
Mg ×2 at 0.0000 0.5000 0.6657
Mg ×2 at 0.0000 0.0000 0.6680
Mg ×4 at 0.5000 0.7568 0.4226
Mg ×4 at 0.0000 0.7463 0.4163
Mg ×8 at 0.2470 0.7550 0.5824
Mg ×4 at 0.2411 0.0000 0.3349
Mg ×4 at 0.2624 0.5000 0.3289
Mn ×2 at 0.5000 0.0000 0.6609
Volume 372.4 Å³ per formula unit, formation energy 16 kcal/mol

---

CaMg14Mn
Space group P-6m2 (No. 187), 16 atoms in the conventional cell
Cell: a = 6.454 Å, c = 10.329 Å
Ca ×1 at 0.6667 0.3333 0.0000
Mg ×3 at 0.6767 0.8384 0.0000
Mg ×3 at 0.6618 0.8309 0.5000
Mg ×6 at 0.8327 0.1673 0.2624
Mg ×2 at 0.3333 0.6667 0.2428
Mn ×1 at 0.6667 0.3333 0.5000
Volume 372.6 Å³ per formula unit, formation energy 16 kcal/mol
Same arrangement of atoms: SrMg14Al, CaMg14V, CaMg14Nb, LiMg14V